Lowest-energy products of mixtures of solids, 0 K (computed)

2 NH3 + 2 Sc → 3 H2 + 2 ScN   -140 ± 19 kcal/mol
PbS + Zn → Pb + ZnS   -25 ± 2 kcal/mol
Yb2O3 + Cr2O3: no products of lower energy found
PuF4 + AuF3: no products of lower energy found

Bond lengths by coordination number

bond: H(I)–N
neighbours: 1
average length, median (Å): 1.02
average length, middle 80% (Å): 1.02–1.03
crystals: 64
example: CaH4N2

Crystal structures (±0.05 eV/atom)

MoH12N3O3F5
Space group Pbca (No. 61), 192 atoms in the conventional cell
Cell: a = 6.755 Å, b = 16.334 Å, c = 15.864 Å
Mo ×8 at 0.2958 0.3713 0.0829; neighbours 3 O at 1.68–1.92 Å, 4 F at 1.97–2.06 Å
H ×8 at 0.2215 0.2048 0.3214; neighbours 1 N at 1.03 Å
H ×8 at 0.3026 0.2882 0.2714; neighbours 1 N at 1.02 Å
H ×8 at 0.4277 0.1990 0.2649; neighbours 1 N at 1.04 Å
H ×8 at 0.4282 0.2536 0.3555; neighbours 1 N at 1.02 Å
H ×8 at 0.2364 0.1691 0.0534; neighbours 1 N at 1.02 Å
H ×8 at 0.2088 0.0700 0.0775; neighbours 1 N at 1.02 Å
H ×8 at 0.4000 0.1232 0.1174; neighbours 1 N at 1.04 Å
H ×8 at 0.3927 0.0984 0.0137; neighbours 1 N at 1.03 Å
H ×8 at 0.1341 0.4992 0.3387; neighbours 1 N at 1.02 Å
H ×8 at 0.2654 0.4615 0.2591; neighbours 1 N at 1.02 Å
H ×8 at 0.3640 0.4650 0.3560; neighbours 1 N at 1.03 Å
H ×8 at 0.3345 0.5521 0.3021; neighbours 1 N at 1.04 Å
N ×8 at 0.3456 0.2373 0.3042; neighbours 4 H at 1.02–1.04 Å
N ×8 at 0.3088 0.1153 0.0650; neighbours 4 H at 1.02–1.04 Å
N ×8 at 0.2731 0.4947 0.3136; neighbours 4 H at 1.02–1.04 Å
O ×8 at 0.2851 0.3571 0.9630; neighbours 1 O at 1.44 Å, 1 Mo at 1.92 Å
O ×8 at 0.3773 0.4334 0.9859; neighbours 1 O at 1.44 Å, 1 Mo at 1.92 Å
O ×8 at 0.5076 0.3225 0.1064; neighbours 1 Mo at 1.68 Å
F ×8 at 0.0250 0.4291 0.0731; neighbours 1 Mo at 2.06 Å
F ×8 at 0.1929 0.3599 0.1995; neighbours 1 Mo at 1.99 Å
F ×8 at 0.1365 0.2710 0.0719; neighbours 1 Mo at 1.97 Å
F ×8 at 0.3785 0.4759 0.1354; neighbours 1 Mo at 1.98 Å
F ×8 at 0.0313 0.1345 0.2973
Volume 218.8 Å³ per formula unit, formation energy -1.171 eV/atom

MoH12N3O5F3
Space group P2_12_12_1 (No. 19), 96 atoms in the conventional cell
Cell: a = 6.674 Å, b = 8.410 Å, c = 15.401 Å
Mo ×4 at 0.8139 0.2716 0.1650; neighbours 5 O at 1.69–1.98 Å, 2 F at 1.96–2.15 Å
H ×4 at 0.8249 0.3976 0.4762; neighbours 1 N at 1.04 Å
H ×4 at 0.5905 0.3812 0.4463; neighbours 1 N at 1.04 Å
H ×4 at 0.7630 0.4476 0.3740; neighbours 1 N at 1.02 Å
H ×4 at 0.6904 0.5644 0.4555; neighbours 1 N at 1.01 Å
H ×4 at 0.3540 0.2367 0.3704; neighbours 1 N at 1.04 Å
H ×4 at 0.1678 0.2645 0.2975; neighbours 1 N at 1.02 Å
H ×4 at 0.3349 0.1151 0.2869; neighbours 1 N at 1.02 Å
H ×4 at 0.4061 0.3034 0.2687; neighbours 1 N at 1.03 Å
H ×4 at 0.3774 0.4389 0.1161; neighbours 1 N at 1.03 Å
H ×4 at 0.3660 0.5886 0.0467; neighbours 1 N at 1.04 Å
H ×4 at 0.1541 0.5230 0.0951; neighbours 1 N at 1.02 Å
H ×4 at 0.2600 0.4103 0.0200; neighbours 1 N at 1.03 Å
N ×4 at 0.7168 0.4508 0.4372; neighbours 4 H at 1.01–1.04 Å
N ×4 at 0.3143 0.2310 0.3052; neighbours 4 H at 1.02–1.04 Å
N ×4 at 0.2886 0.4898 0.0690; neighbours 4 H at 1.02 Å
O ×4 at 0.9068 0.3529 0.2784; neighbours 1 O at 1.47 Å, 1 Mo at 1.98 Å
O ×4 at 0.8015 0.1993 0.2836; neighbours 1 O at 1.47 Å, 1 Mo at 1.93 Å
O ×4 at 0.6247 0.1075 0.1366; neighbours 1 O at 1.47 Å, 1 Mo at 1.92 Å
O ×4 at 0.6413 0.2221 0.0646; neighbours 1 O at 1.47 Å, 1 Mo at 1.97 Å
O ×4 at 0.0315 0.1894 0.1321; neighbours 1 Mo at 1.69 Å
F ×4 at 0.8779 0.4771 0.1116; neighbours 1 Mo at 1.96 Å
F ×4 at 0.5568 0.4104 0.2004; neighbours 1 Mo at 2.15 Å
F ×4 at 0.4549 0.2263 0.4676
Volume 216.1 Å³ per formula unit, formation energy -0.968 eV/atom

H7N2F
Space group Pca2_1 (No. 29), 40 atoms in the conventional cell
Cell: a = 8.081 Å, b = 5.656 Å, c = 7.390 Å
H ×4 at 0.7223 0.2928 0.0311; neighbours 1 N at 1.05 Å
H ×4 at 0.7451 0.5456 0.1503; neighbours 1 N at 1.04 Å
H ×4 at 0.6306 0.5443 0.9590; neighbours 1 N at 1.04 Å
H ×4 at 0.5590 0.4040 0.1480; neighbours 1 N at 1.04 Å
H ×4 at 0.6261 0.9305 0.5581; neighbours 1 N at 1.02 Å
H ×4 at 0.7313 0.9291 0.3693; neighbours 1 N at 1.02 Å
H ×4 at 0.5612 0.0897 0.3851; neighbours 1 N at 1.02 Å
N ×4 at 0.6629 0.4479 0.0729; neighbours 4 H at 1.04 Å
N ×4 at 0.6634 0.0338 0.4531; neighbours 3 H at 1.02 Å
F ×4 at 0.6063 0.6913 0.7631
Volume 84.5 Å³ per formula unit, formation energy -0.674 eV/atom

H7NF4
Space group R3c (No. 161), 72 atoms in the conventional cell
Cell: a = 7.670 Å, c = 11.903 Å
H ×6 at 0.6667 0.3333 0.9184; neighbours 1 N at 1.02 Å
H ×18 at 0.6784 0.4649 0.8046; neighbours 1 N at 1.02 Å
H ×18 at 0.6714 0.5227 0.0848; neighbours 1 F at 0.97 Å
N ×6 at 0.6667 0.3333 0.8325; neighbours 4 H at 1.02 Å
F ×18 at 0.0099 0.3175 0.7590; neighbours 1 H at 0.97 Å
F ×6 at 0.6667 0.3333 0.0741
Volume 101.1 Å³ per formula unit, formation energy -1.342 eV/atom

H4NF
Space group P6_3mc (No. 186), 12 atoms in the conventional cell
Cell: a = 4.424 Å, c = 7.159 Å
H ×6 at 0.5391 0.0781 0.9227; neighbours 1 N at 1.04 Å
H ×2 at 0.3333 0.6667 0.2299; neighbours 1 N at 1.04 Å
N ×2 at 0.3333 0.6667 0.3747; neighbours 4 H at 1.04 Å
F ×2 at 0.3333 0.6667 0.9974
Volume 60.7 Å³ per formula unit, formation energy -0.910 eV/atom

NbH8N2OF5
Space group C2/c (No. 15), 136 atoms in the conventional cell
Cell: a = 20.186 Å, b = 5.968 Å, c = 14.266 Å, β = 134.68 °
Nb ×8 at 0.6245 0.7513 0.2749; neighbours 1 O at 1.74 Å, 5 F at 1.93–2.14 Å
H ×8 at 0.6254 0.2761 0.0273; neighbours 1 N at 1.03 Å
H ×8 at 0.5904 0.3441 0.1014; neighbours 1 N at 1.02 Å
H ×8 at 0.7042 0.3173 0.1911; neighbours 1 N at 1.02 Å
H ×8 at 0.6378 0.0913 0.1266; neighbours 1 N at 1.03 Å
H ×8 at 0.3479 0.2361 0.9620; neighbours 1 N at 1.03 Å
H ×8 at 0.3340 0.1645 0.0605; neighbours 1 N at 1.02 Å
H ×8 at 0.3901 0.4022 0.0885; neighbours 1 N at 1.03 Å
H ×8 at 0.4390 0.1511 0.1132; neighbours 1 N at 1.02 Å
N ×8 at 0.6389 0.2589 0.1110; neighbours 4 H at 1.02 Å
N ×8 at 0.3779 0.2391 0.0573; neighbours 4 H at 1.02 Å
O ×8 at 0.6057 0.7071 0.3751; neighbours 1 Nb at 1.74 Å
F ×8 at 0.6612 0.8058 0.1678; neighbours 1 Nb at 2.14 Å
F ×8 at 0.5371 0.5327 0.1373; neighbours 1 Nb at 1.95 Å
F ×8 at 0.7214 0.5304 0.3574; neighbours 1 Nb at 1.93 Å
F ×8 at 0.7128 0.9964 0.3780; neighbours 1 Nb at 1.95 Å
F ×8 at 0.5323 0.9861 0.1595; neighbours 1 Nb at 1.96 Å
Volume 152.8 Å³ per formula unit, formation energy -1.613 eV/atom